G2V2O7 in Fd-3m (No. 227): G = Sm, Ho, Er and Lu (calculated, from a machine-learned potential, ±0.7 kcal/mol per atom)

Sm2V2O7: a 10.089 Å; formation energy -798 kcal/mol. Ho2V2O7: a 9.954 Å; formation energy -812 kcal/mol. Er2V2O7: a 9.933 Å; formation energy -814 kcal/mol. Lu2V2O7: a 9.873 Å; formation energy -812 kcal/mol.